Mixtures of solids and their lowest-energy products at 0 K (calculated)

PdSe + Ba ⟶ Pd + BaSe   -387 ± 11 kJ/mol
2 SnSe + 3 Rh ⟶ RhSe2 + 2 RhSn   -166 ± 30 kJ/mol
Na2O + 2 B2O3 ⟶ Na2B4O7   -333 ± 20 kJ/mol
CsBr + RhBr3: no products of lower energy found
YF3 + ZrF4: no products of lower energy found
YbF3 + ReF7: no products of lower energy found
ZrS2 + 4 Li ⟶ Zr + 2 Li2S   -390 ± 20 kJ/mol
15 La2Se3 + 4 Sb2Se3 ⟶ 8 Sb + 3 La10Se19   -130 ± 150 kJ/mol


Crystal structures of PdSeO3 (±3 kJ/mol)

1) P2_1/m, 75.3 Å³ per formula unit, relative energy 0.0 kJ/mol; a = 3.875 Å, b = 6.402 Å, c = 6.107 Å, β = 96.6 °
   Pd (0.000, 0.000, 0.000): 4 O at 2.01 Å
   Se (0.437, 0.250, 0.674): 3 O at 1.68–1.79 Å
   O (0.301, 0.959, 0.287): 1 Se at 1.68 Å, 1 Pd at 2.01 Å
   O (0.289, 0.250, 0.940): 1 Se at 1.79 Å, 2 Pd at 2.01 Å
2) C2/m, 73.2 Å³ per formula unit, relative energy 2.4 kJ/mol; a = 6.777 Å, b = 7.012 Å, c = 6.977 Å, β = 118.0 °
   Pd (0.250, 0.750, 0.000): 4 O at 2.00 Å
   Se (0.334, 0.000, 0.647): 3 O at 1.68–1.77 Å
   O (0.768, 0.807, 0.289): 1 Se at 1.68 Å, 1 Pd at 2.00 Å
   O (0.390, 0.000, 0.134): 1 Se at 1.77 Å, 2 Pd at 2.00 Å


Mixtures of solids and their lowest-energy products at 0 K

PdSe2 + ReSe2: no products of lower energy found
2 NiSe + Zr -> 2 Ni + ZrSe2   -2.94 ± 0.19 eV
12 CeO2 + 6 EuO -> Ce5O9 + Ce7O12 + 3 Eu2O3   -2.67 ± 0.7 eV
3 TiO2 + 2 U -> Ti2O + TiO + 2 UO2   -4.56 ± 0.2 eV
3 WS2 + 4 Nd -> 3 W + 2 Nd2S3   -16.15 ± 0.4 eV
SnCl2 + CeCl3: no products of lower energy found


PdSe + Sr -> Pd + SrSe
Formation energies (kcal/mol): PdSe -18; Sr 0; Pd 0; SrSe -110.
ΔE = 1×(0) + 1×(-110) − 1×(-18) − 1×(0) = -92 ± 3 kcal/mol

MoF6 + PF5: no products of lower energy found